Crystal structures (calculated, machine-learned potential, ±0.03 eV per atom)

### CaSi2N2O2
Space group P2_1 (No. 4), 84 atoms in the conventional cell
Cell: a = 7.315 Å, b = 13.618 Å, c = 10.427 Å, β = 102.05 °
Ca ×2 at 0.7457 0.8701 0.3570
Ca ×2 at 0.9188 0.9368 0.0510
Ca ×2 at 0.4118 0.4253 0.2996
Ca ×2 at 0.4121 0.8784 0.0502
Ca ×2 at 0.0808 0.8666 0.6958
Ca ×2 at 0.2561 0.9333 0.3852
Si ×2 at 0.6240 0.0963 0.9209
Si ×2 at 0.6191 0.0995 0.4184
Si ×2 at 0.0475 0.7064 0.4383
Si ×2 at 0.7103 0.5943 0.3009
Si ×2 at 0.0466 0.5975 0.6911
Si ×2 at 0.6210 0.2046 0.6718
Si ×2 at 0.0460 0.7111 0.9438
Si ×2 at 0.2882 0.1038 0.1968
Si ×2 at 0.0464 0.5923 0.1905
Si ×2 at 0.7117 0.7050 0.0560
Si ×2 at 0.6225 0.2084 0.1676
Si ×2 at 0.2894 0.2052 0.4521
N ×2 at 0.1443 0.6776 0.3078
N ×2 at 0.8068 0.6938 0.9164
N ×2 at 0.1386 0.6834 0.8084
N ×2 at 0.5225 0.1255 0.2553
N ×2 at 0.8621 0.1209 0.9445
N ×2 at 0.4762 0.6844 0.4921
N ×2 at 0.8063 0.6166 0.6620
N ×2 at 0.1934 0.1876 0.5910
N ×2 at 0.4739 0.6850 0.9966
N ×2 at 0.8069 0.6102 0.1633
N ×2 at 0.5271 0.1145 0.7562
N ×2 at 0.1450 0.6257 0.5609
O ×2 at 0.4265 0.4879 0.5475
O ×2 at 0.0794 0.4836 0.7298
O ×2 at 0.2646 0.9883 0.6297
O ×2 at 0.7581 0.4933 0.8525
O ×2 at 0.7370 0.8121 0.1229
O ×2 at 0.3980 0.4840 0.0412
O ×2 at 0.1017 0.4797 0.2246
O ×2 at 0.8951 0.3219 0.0174
O ×2 at 0.3982 0.8224 0.8010
O ×2 at 0.7595 0.8151 0.5984
O ×2 at 0.4249 0.8146 0.2875
O ×2 at 0.9216 0.3214 0.5261
Volume 84.7 Å³ per formula unit, formation energy -16.52 eV per formula unit

### Ca6Sn2NO
Space group Fm-3m (No. 225), 40 atoms in the conventional cell
Cell: a = 9.678 Å
Ca ×24 at 0.2480 0.0000 0.0000
Sn ×8 at 0.2500 0.7500 0.2500
N ×4 at 0.0000 0.0000 0.0000
O ×4 at 0.0000 0.0000 0.5000
Volume 226.6 Å³ per formula unit, formation energy -13.42 eV per formula unit

### Sr2CaTi6N2O11
Space group P1 (No. 1), 22 atoms in the conventional cell
Cell: a = 3.875 Å, b = 7.307 Å, c = 9.877 Å, α = 101.99 °, β = 94.39 °, γ = 98.82 °
Sr ×1 at 0.4441 0.0547 0.8272
Sr ×1 at 0.4847 0.9327 0.1747
Ca ×1 at 0.7200 0.0671 0.5128
Ti ×1 at 0.0981 0.2794 0.0688
Ti ×1 at 0.2133 0.3507 0.4119
Ti ×1 at 0.2610 0.4611 0.7443
Ti ×1 at 0.7322 0.5235 0.2393
Ti ×1 at 0.8044 0.6687 0.5708
Ti ×1 at 0.8679 0.7234 0.9330
N ×1 at 0.2098 0.4587 0.2532
N ×1 at 0.8389 0.6617 0.1009
O ×1 at 0.0979 0.0975 0.3334
O ×1 at 0.2668 0.2294 0.6173
O ×1 at 0.1149 0.3242 0.8961
O ×1 at 0.6035 0.2561 0.1030
O ×1 at 0.7194 0.3808 0.4366
O ×1 at 0.7899 0.5417 0.7455
O ×1 at 0.2846 0.5986 0.5720
O ×1 at 0.3659 0.7305 0.8918
O ×1 at 0.7653 0.7466 0.4047
O ×1 at 0.8578 0.9001 0.6804
O ×1 at 0.9838 0.9944 0.0013
Volume 268.6 Å³ per formula unit, formation energy -64.86 eV per formula unit

### Sr2CaTi6N2O11
Space group Cm (No. 8), 44 atoms in the conventional cell
Cell: a = 14.266 Å, b = 3.859 Å, c = 9.774 Å, β = 101.77 °
Sr ×2 at 0.4877 0.0000 0.4677
Sr ×2 at 0.0590 0.5000 0.8086
Ca ×2 at 0.4662 0.0000 0.1124
Ti ×2 at 0.3767 0.5000 0.8548
Ti ×2 at 0.3189 0.5000 0.5664
Ti ×2 at 0.2838 0.5000 0.2302
Ti ×2 at 0.2396 0.0000 0.7482
Ti ×2 at 0.1636 0.0000 0.4075
Ti ×2 at 0.1400 0.0000 0.0624
N ×2 at 0.2454 0.5000 0.7109
N ×2 at 0.1732 0.0000 0.8952
O ×2 at 0.4433 0.5000 0.6920
O ×2 at 0.3812 0.5000 0.3872
O ×2 at 0.3498 0.5000 0.0959
O ×2 at 0.3760 0.0000 0.8745
O ×2 at 0.3071 0.0000 0.5482
O ×2 at 0.2499 0.0000 0.2362
O ×2 at 0.1951 0.5000 0.4029
O ×2 at 0.1421 0.5000 0.1030
O ×2 at 0.1135 0.0000 0.5653
O ×2 at 0.0534 0.0000 0.2818
O ×2 at 0.0091 0.0000 0.9869
Volume 263.4 Å³ per formula unit, formation energy -64.44 eV per formula unit

### Sr2CaTi6N2O11
Space group Cm (No. 8), 44 atoms in the conventional cell
Cell: a = 14.057 Å, b = 3.856 Å, c = 9.942 Å, β = 103.60 °
Sr ×2 at 0.9606 0.5000 0.1854
Sr ×2 at 0.5066 0.0000 0.5322
Ca ×2 at 0.5231 0.0000 0.8681
Ti ×2 at 0.8511 0.0000 0.9467
Ti ×2 at 0.8312 0.0000 0.6131
Ti ×2 at 0.7702 0.0000 0.2863
Ti ×2 at 0.7253 0.5000 0.7670
Ti ×2 at 0.6741 0.5000 0.4305
Ti ×2 at 0.6346 0.5000 0.0846
N ×2 at 0.7604 0.0000 0.7610
N ×2 at 0.6572 0.5000 0.9141
O ×2 at 0.9556 0.0000 0.7150
O ×2 at 0.8833 0.0000 0.4231
O ×2 at 0.8332 0.0000 0.1232
O ×2 at 0.8653 0.5000 0.9159
O ×2 at 0.8144 0.5000 0.5873
O ×2 at 0.7447 0.5000 0.2627
O ×2 at 0.6974 0.0000 0.4495
O ×2 at 0.6313 0.0000 0.1303
O ×2 at 0.6228 0.5000 0.6030
O ×2 at 0.5539 0.5000 0.3215
O ×2 at 0.9957 0.0000 0.0176
Volume 261.9 Å³ per formula unit, formation energy -64.89 eV per formula unit

### CaTaNO2
Space group Pc (No. 7), 20 atoms in the conventional cell
Cell: a = 5.546 Å, b = 5.667 Å, c = 9.546 Å, β = 125.41 °
Ca ×2 at 0.7522 0.2096 0.2465
Ca ×2 at 0.2319 0.7031 0.2456
Ta ×2 at 0.4799 0.7397 0.9979
Ta ×2 at 0.9925 0.7681 0.5045
N ×2 at 0.8415 0.9657 0.0458
N ×2 at 0.1716 0.4571 0.4552
O ×2 at 0.6663 0.7745 0.2501
O ×2 at 0.3455 0.2768 0.2506
O ×2 at 0.7649 0.5358 0.5486
O ×2 at 0.2534 0.0452 0.9551
Volume 61.1 Å³ per formula unit, formation energy -12.90 eV per formula unit

### Ca6N2Te5O21
Space group P2_1/c (No. 14), 136 atoms in the conventional cell
Cell: a = 15.361 Å, b = 5.583 Å, c = 23.715 Å, β = 90.68 °
Ca ×4 at 0.0330 0.2633 0.0461
Ca ×4 at 0.4179 0.7347 0.5337
Ca ×4 at 0.5266 0.2685 0.1283
Ca ×4 at 0.2801 0.2898 0.0964
Ca ×4 at 0.1308 0.8324 0.1487
Ca ×4 at 0.9723 0.3303 0.2045
Te ×4 at 0.9216 0.7959 0.1122
Te ×4 at 0.1888 0.8134 0.9996
Te ×4 at 0.6379 0.7694 0.0573
Te ×4 at 0.3775 0.7389 0.1740
Te ×4 at 0.8191 0.8586 0.2597
N ×4 at 0.5824 0.7937 0.2145
N ×4 at 0.7510 0.3156 0.1601
O ×4 at 0.9402 0.9144 0.0405
O ×4 at 0.0043 0.5518 0.1176
O ×4 at 0.9958 0.0249 0.1437
O ×4 at 0.0967 0.5959 0.0002
O ×4 at 0.2710 0.6199 0.0358
O ×4 at 0.1603 0.0087 0.0620
O ×4 at 0.6643 0.8727 0.9855
O ×4 at 0.5657 0.5081 0.0443
O ×4 at 0.5466 0.9888 0.0609
O ×4 at 0.2613 0.6502 0.1690
O ×4 at 0.3844 0.0010 0.1260
O ×4 at 0.4099 0.5192 0.1180
O ×4 at 0.8183 0.7108 0.3297
O ×4 at 0.9098 0.6715 0.2318
O ×4 at 0.9003 0.1019 0.2738
O ×4 at 0.5650 0.6392 0.1777
O ×4 at 0.5926 0.7374 0.2646
O ×4 at 0.5888 0.0085 0.1997
O ×4 at 0.6936 0.2817 0.1226
O ×4 at 0.7327 0.4051 0.2060
O ×4 at 0.8288 0.2558 0.1495
Volume 508.5 Å³ per formula unit, formation energy -65.71 eV per formula unit

### Ca2Ti6N2O11
Space group Cm (No. 8), 42 atoms in the conventional cell
Cell: a = 14.567 Å, b = 3.784 Å, c = 9.315 Å, β = 100.62 °
Ca ×2 at 0.9453 0.5000 0.2676
Ca ×2 at 0.5358 0.0000 0.8167
Ti ×2 at 0.8754 0.0000 0.9222
Ti ×2 at 0.8412 0.0000 0.5653
Ti ×2 at 0.7598 0.0000 0.2274
Ti ×2 at 0.7240 0.5000 0.7510
Ti ×2 at 0.6683 0.5000 0.4215
Ti ×2 at 0.6239 0.5000 0.0982
N ×2 at 0.7431 0.5000 0.2503
N ×2 at 0.6469 0.0000 0.0874
O ×2 at 0.9390 0.0000 0.7106
O ×2 at 0.8863 0.0000 0.3975
O ×2 at 0.8554 0.0000 0.1110
O ×2 at 0.8574 0.5000 0.8860
O ×2 at 0.8013 0.5000 0.5710
O ×2 at 0.7589 0.0000 0.7527
O ×2 at 0.7011 0.0000 0.4230
O ×2 at 0.6526 0.5000 0.8846
O ×2 at 0.6235 0.5000 0.5957
O ×2 at 0.5615 0.5000 0.2781
O ×2 at 0.9991 0.0000 0.9821
Volume 252.3 Å³ per formula unit, formation energy -62.84 eV per formula unit